Mixtures of solids and their lowest-energy products at 0 K (calculated, from a machine-learned potential)

Np2O5 + IrO2: no products of lower energy found
3 SnSe2 + 4 Ho ⟶ 3 Sn + 2 Ho2Se3   -1700 ± 50 kJ/mol
IrSe2 + 2 Eu ⟶ Ir + 2 EuSe   -801 ± 18 kJ/mol

* * *

3 Np2O5 + 10 Tb → 6 Np + 5 Tb2O3   -2772 ± 60 kJ/mol
3 TlF + Ce → 3 Tl + CeF3   -732 ± 13 kJ/mol
WO3 + MnO2: no products of lower energy found
2 Li3N + 3 Ca → 5 Li + Ca2N + LiCaN   -96 ± 90 kJ/mol
Lu2Te3 + Cr2Te3: no products of lower energy found
Al2O3 + 8 Ti → 2 TiAl + 3 Ti2O   -184 ± 20 kJ/mol

* * *

15 Np2O5 + 30 V -> 30 NpO2 + V2O3 + 4 V7O3   -5733 ± 80 kJ/mol
NdBr3 + Pb: no products of lower energy found

* * *

Np2O5 + Ag2O: no products of lower energy found
SrS + Ir2S3: no products of lower energy found